Crystal structures (calculated, machine-learned potential, ±0.05 eV per atom)

### ZrPdGe
Space group Pnma (No. 62), 12 atoms in the conventional cell
Cell: a = 6.652 Å, b = 3.937 Å, c = 7.677 Å
Zr ×4 at 0.0291 0.2500 0.6838; neighbours 5 Ge at 2.76–2.85 Å, 6 Pd at 2.99–3.19 Å, 6 Zr at 3.46–3.94 Å
Ge ×4 at 0.2543 0.2500 0.3768; neighbours 4 Pd at 2.52–2.62 Å, 5 Zr at 2.76–2.85 Å
Pd ×4 at 0.1420 0.2500 0.0612; neighbours 4 Ge at 2.52–2.62 Å, 2 Pd at 2.89 Å, 6 Zr at 2.99–3.19 Å
Volume 50.3 Å³ per formula unit, formation energy −3.03 eV per formula unit

---

### PrGe
Space group Pnma (No. 62), 8 atoms in the conventional cell
Cell: a = 8.237 Å, b = 4.051 Å, c = 5.928 Å
Pr ×4 at 0.1811 0.7500 0.8819; neighbours 7 Ge at 3.08–3.30 Å, 10 Pr at 3.77–4.41 Å
Ge ×4 at 0.0377 0.7500 0.3656; neighbours 2 Ge at 2.65 Å, 7 Pr at 3.08–3.30 Å
Volume 49.5 Å³ per formula unit, formation energy −1.92 eV per formula unit

---

### Pr5Ge4
Space group Pnma (No. 62), 36 atoms in the conventional cell
Cell: a = 7.865 Å, b = 15.097 Å, c = 7.960 Å
Pr ×8 at 0.8776 0.3851 0.6607; neighbours 6 Ge at 2.94–3.19 Å, 11 Pr at 3.53–4.72 Å
Pr ×8 at 0.5196 0.1001 0.3194; neighbours 7 Ge at 3.04–3.67 Å, 11 Pr at 3.58–4.53 Å
Pr ×4 at 0.7926 0.7500 0.4966; neighbours 6 Ge at 3.07–3.25 Å, 8 Pr at 3.53–3.73 Å
Ge ×8 at 0.2817 0.9555 0.0330; neighbours 8 Pr at 2.94–3.67 Å
Ge ×4 at 0.4168 0.7500 0.3933; neighbours 1 Ge at 2.64 Å, 8 Pr at 3.07–3.26 Å
Ge ×4 at 0.6825 0.7500 0.8685; neighbours 1 Ge at 2.64 Å, 8 Pr at 3.08–3.28 Å
Volume 236.3 Å³ per formula unit, formation energy −8.36 eV per formula unit

---

### PrGe2
Space group I4_1/amd (No. 141), 12 atoms in the conventional cell, origin choice 2
Cell: a = 4.104 Å, c = 15.892 Å
Pr ×4 at 0.0000 0.2500 0.3750; neighbours 12 Ge at 3.17–3.39 Å, 8 Pr at 4.10–4.47 Å
Ge ×8 at 0.5000 0.2500 0.7055; neighbours 3 Ge at 2.49–2.56 Å, 6 Pr at 3.17–3.39 Å
Volume 66.9 Å³ per formula unit, formation energy −2.11 eV per formula unit
Same arrangement of atoms: DySi2, GdSi2, GdGe2, HoSi2

---

### Pr3Ge5
Space group Fdd2 (No. 43), 64 atoms in the conventional cell
Cell: a = 5.907 Å, b = 17.686 Å, c = 14.048 Å
Pr ×16 at 0.7476 0.0814 0.6928; neighbours 10 Ge at 3.03–3.43 Å, 8 Pr at 4.01–4.21 Å
Pr ×8 at 0.5000 0.0000 0.9488; neighbours 10 Ge at 3.06–3.39 Å, 8 Pr at 4.01–4.21 Å
Ge ×16 at 0.5140 0.1628 0.8618; neighbours 3 Ge at 2.52–2.59 Å, 6 Pr at 3.08–3.26 Å
Ge ×16 at 0.5348 0.3225 0.5389; neighbours 2 Ge at 2.52–2.59 Å, 6 Pr at 3.03–3.43 Å
Ge ×8 at 0.5000 0.0000 0.5055; neighbours 2 Ge at 2.56 Å, 6 Pr at 3.06–3.34 Å
Volume 183.4 Å³ per formula unit, formation energy −6.85 eV per formula unit

---

### Pr3Pt4Ge6
Space group Pnma (No. 62), 52 atoms in the conventional cell
Cell: a = 25.884 Å, b = 4.388 Å, c = 8.803 Å
Pr ×4 at 0.7207 0.7500 0.3749; neighbours 9 Ge at 3.05–3.57 Å, 6 Pt at 3.22–3.24 Å, 4 Pr at 3.95–4.39 Å
Pr ×4 at 0.4078 0.2500 0.3831; neighbours 9 Ge at 3.20–3.41 Å, 7 Pt at 3.30–3.50 Å, 5 Pr at 3.95–4.54 Å
Pr ×4 at 0.4079 0.2500 0.8674; neighbours 9 Ge at 3.23–3.41 Å, 7 Pt at 3.30–3.62 Å, 5 Pr at 3.95–4.54 Å
Ge ×4 at 0.9987 0.2500 0.3772; neighbours 4 Pt at 2.48–2.50 Å, 4 Pr at 3.25–3.29 Å
Ge ×4 at 0.3584 0.7500 0.1252; neighbours 3 Pt at 2.43–2.50 Å, 5 Pr at 3.41–3.57 Å
Ge ×4 at 0.3621 0.7500 0.6253; neighbours 3 Pt at 2.45–2.54 Å, 6 Pr at 3.07–3.28 Å
Ge ×4 at 0.2149 0.7500 0.7737; neighbours 3 Pt at 2.47–2.69 Å, 1 Ge at 2.62 Å, 4 Pr at 3.05–3.32 Å
Ge ×4 at 0.2850 0.2500 0.9763; neighbours 3 Pt at 2.47–2.68 Å, 1 Ge at 2.62 Å, 4 Pr at 3.05–3.32 Å
Ge ×4 at 0.9976 0.7500 0.1272; neighbours 4 Pt at 2.48–2.50 Å, 4 Pr at 3.20–3.26 Å
Pt ×4 at 0.1873 0.2500 0.3750; neighbours 5 Ge at 2.47–2.69 Å, 5 Pr at 3.23–3.30 Å
Pt ×4 at 0.4569 0.7500 0.6280; neighbours 5 Ge at 2.45–2.49 Å, 5 Pr at 3.30–3.50 Å
Pt ×4 at 0.5476 0.2500 0.8782; neighbours 5 Ge at 2.43–2.50 Å, 5 Pr at 3.34–3.62 Å
Pt ×4 at 0.1873 0.2500 0.8754; neighbours 5 Ge at 2.47–2.68 Å, 5 Pr at 3.22–3.30 Å
Volume 250.0 Å³ per formula unit, formation energy −13.06 eV per formula unit

---

### PrPt2Ge2
Space group P4/nmm (No. 129), 10 atoms in the conventional cell, origin choice 2
Cell: a = 4.317 Å, c = 9.934 Å
Pr ×2 at 0.2500 0.2500 0.7462; neighbours 9 Ge at 3.26–3.83 Å, 9 Pt at 3.29–3.67 Å, 4 Pr at 4.32 Å
Ge ×2 at 0.2500 0.2500 0.1314; neighbours 5 Pt at 2.44–2.52 Å, 5 Pr at 3.29–3.83 Å
Ge ×2 at 0.2500 0.7500 0.5000; neighbours 4 Pt at 2.48 Å, 4 Pr at 3.26 Å
Pt ×2 at 0.2500 0.2500 0.3770; neighbours 5 Ge at 2.44–2.48 Å, 5 Pr at 3.29–3.67 Å
Pt ×2 at 0.2500 0.7500 0.0000; neighbours 4 Ge at 2.52 Å, 4 Pt at 3.05 Å, 4 Pr at 3.32 Å
Volume 92.6 Å³ per formula unit, formation energy −4.95 eV per formula unit
Same arrangement of atoms: ThCo2P2, HoIr2Si2, ThCo2As2, SmNi2Sb2

---

### PrPtGe2
Space group Immm (No. 71), 32 atoms in the conventional cell
Cell: a = 4.389 Å, b = 8.745 Å, c = 16.407 Å
Pr ×4 at 0.5000 0.2441 0.5000; neighbours 4 Pt at 3.29 Å, 10 Ge at 3.30–3.38 Å, 6 Pr at 3.96–4.48 Å
Pr ×4 at 0.0000 0.5000 0.7969; neighbours 9 Ge at 3.03–3.65 Å, 6 Pt at 3.24 Å, 4 Pr at 3.96–4.39 Å
Ge ×4 at 0.5000 0.0000 0.9253; neighbours 1 Ge at 2.45 Å, 2 Pt at 2.49 Å, 5 Pr at 3.37–3.65 Å
Ge ×4 at 0.5000 0.5000 0.9257; neighbours 1 Ge at 2.44 Å, 2 Pt at 2.53 Å, 6 Pr at 3.05–3.30 Å
Ge ×8 at 0.5000 0.6506 0.6983; neighbours 3 Pt at 2.49–2.66 Å, 1 Ge at 2.63 Å, 4 Pr at 3.03–3.38 Å
Pt ×8 at 0.5000 0.7523 0.8508; neighbours 5 Ge at 2.49–2.66 Å, 5 Pr at 3.24–3.29 Å
Volume 78.7 Å³ per formula unit, formation energy −3.95 eV per formula unit

GAlGe, G = La, Ce, Pr, Nd, Sm, Eu and Gd, space group I4_1md (No. 109) (±1.2 kcal/mol per atom)

compound  a (Å)  c (Å)   shortest distance from G (Å)  formation energy from the elements (kcal/mol)
LaAlGe    4.330  14.729  3.27                          -56
CeAlGe    4.279  14.702  3.25                          -55
PrAlGe    4.246  14.638  3.23                          -55
NdAlGe    4.223  14.608  3.22                          -54
SmAlGe    4.184  14.581  3.19                          -52
EuAlGe    4.335  14.853  3.29                          -40
GdAlGe    4.147  14.558  3.16                          -49

Polymorphs of LiAlGe (±1.9 kJ/mol)

a) F-43m, 52.9 Å³ per formula unit, energy above the lowest 0.0 kJ/mol
   Li: 4 Ge at 2.58 Å, 6 Al at 2.98 Å
   Al: 4 Ge at 2.58 Å, 6 Li at 2.98 Å
   Ge: 4 Li at 2.58 Å, 4 Al at 2.58 Å
b) F-43m, 49.4 Å³ per formula unit, energy above the lowest 119.6 kJ/mol
   Li: 4 Al at 2.52 Å, 4 Ge at 2.52 Å
   Al: 4 Li at 2.52 Å, 6 Ge at 2.91 Å
   Ge: 4 Li at 2.52 Å, 6 Al at 2.91 Å

Crystal structure (±0.7 kcal/mol per atom)

NaAlGeO4
Space group Pmc2_1 (No. 26), 28 atoms in the conventional cell
Cell: a = 2.826 Å, b = 10.281 Å, c = 8.791 Å
Na ×2 at 0.5000 0.0991 0.2575; neighbours 8 O at 2.30–2.50 Å
Na ×2 at 0.0000 0.4100 0.7397; neighbours 8 O at 2.29–2.46 Å
Al ×2 at 0.5000 0.8627 0.4362; neighbours 6 O at 1.90–1.96 Å
Al ×2 at 0.5000 0.3523 0.4204; neighbours 6 O at 1.89–2.00 Å
Ge ×2 at 0.0000 0.6382 0.5560; neighbours 6 O at 1.88–1.92 Å, 2 Ge at 2.83 Å
Ge ×2 at 0.0000 0.1485 0.5863; neighbours 6 O at 1.89–1.92 Å, 2 Ge at 2.83 Å
O ×2 at 0.5000 0.7333 0.1204; neighbours 2 Ge at 1.89 Å, 1 Al at 1.97 Å, 2 Na at 2.30 Å
O ×2 at 0.0000 0.7667 0.8920; neighbours 2 Al at 1.89 Å, 1 Ge at 1.92 Å, 2 Na at 2.30 Å
O ×2 at 0.5000 0.6749 0.4197; neighbours 2 Ge at 1.89 Å, 1 Al at 1.94 Å, 2 Na at 2.29 Å
O ×2 at 0.0000 0.8201 0.5720; neighbours 1 Ge at 1.88 Å, 2 Al at 1.90 Å, 2 Na at 2.31 Å
O ×2 at 0.5000 0.9642 0.0292; neighbours 2 Ge at 1.90 Å, 1 Al at 1.96 Å, 2 Na at 2.44–2.48 Å
O ×2 at 0.0000 0.5343 0.9764; neighbours 2 Al at 1.90 Å, 1 Ge at 1.91 Å, 2 Na at 2.38–2.44 Å
O ×2 at 0.5000 0.3970 0.1988; neighbours 2 Ge at 1.92 Å, 1 Al at 2.00 Å, 2 Na at 2.46 Å
O ×2 at 0.0000 0.0986 0.7956; neighbours 1 Ge at 1.91 Å, 2 Al at 1.92 Å, 2 Na at 2.50 Å
Volume 63.9 Å³ per formula unit, formation energy -414 kcal/mol